# Relaxed crystal structures (calculated, machine-learned potential, ±0.7 kcal/mol per atom)

### NaBaCaMnO6
Space group P1 (No. 1), 10 atoms in the conventional cell
Cell: a = 5.631 Å, b = 5.686 Å, c = 5.723 Å, α = 92.61 °, β = 118.22 °, γ = 118.03 °
Ba ×1; neighbours 12 O at 2.78–3.11 Å
Na ×1; neighbours 8 O at 2.40–3.02 Å
Ca ×1; neighbours 6 O at 2.26–2.32 Å
Mn ×1; neighbours 6 O at 1.74–2.03 Å
O ×1; neighbours 1 Mn at 1.74 Å, 1 Ca at 2.27 Å, 2 Na at 2.65–3.02 Å, 2 Ba at 2.88–2.92 Å
O ×1; neighbours 1 Mn at 2.03 Å, 1 Ca at 2.32 Å, 1 Na at 2.46 Å, 2 Ba at 2.85 Å
O ×1; neighbours 1 Mn at 1.80 Å, 1 Ca at 2.26 Å, 1 Na at 2.40 Å, 2 Ba at 2.81–3.03 Å
O ×1; neighbours 1 Mn at 1.98 Å, 1 Ca at 2.32 Å, 2 Na at 2.77–2.98 Å, 2 Ba at 2.78–2.92 Å
O ×1; neighbours 1 Mn at 1.78 Å, 1 Ca at 2.30 Å, 1 Na at 2.42 Å, 2 Ba at 2.84–3.11 Å
O ×1; neighbours 1 Mn at 1.81 Å, 1 Ca at 2.27 Å, 1 Na at 2.47 Å, 2 Ba at 2.84–3.06 Å
Volume 133.8 Å³ per formula unit, formation energy -448 kcal/mol

---

### LaB5NO14
Space group P2_1/c (No. 14), 84 atoms in the conventional cell
Cell: a = 6.551 Å, b = 14.118 Å, c = 12.615 Å, β = 120.85 °
La ×4; neighbours 10 O at 2.50–3.30 Å
B ×4; neighbours 3 O at 1.35–1.42 Å
B ×4; neighbours 4 O at 1.43–1.50 Å
B ×4; neighbours 4 O at 1.44–1.51 Å
B ×4; neighbours 3 O at 1.35–1.41 Å
B ×4; neighbours 3 O at 1.35–1.38 Å
N ×4; neighbours 3 O at 1.21–1.28 Å
O ×4; neighbours 1 B at 1.42 Å, 1 La at 2.50 Å
O ×4; neighbours 2 B at 1.35–1.43 Å
O ×4; neighbours 2 B at 1.35–1.44 Å
O ×4; neighbours 2 B at 1.46 Å, 1 La at 2.50 Å
O ×4; neighbours 2 B at 1.36–1.50 Å, 1 La at 2.54 Å
O ×4; neighbours 2 B at 1.35–1.51 Å, 1 La at 2.75 Å
O ×4; neighbours 2 B at 1.35–1.50 Å, 1 La at 2.53 Å
O ×4; neighbours 2 B at 1.38–1.41 Å, 1 La at 2.53 Å
O ×4; neighbours 2 B at 1.35–1.47 Å, 1 La at 2.63 Å
O ×4; neighbours 1 N at 1.28 Å, 1 La at 2.51 Å
O ×4; neighbours 1 N at 1.27 Å, 1 La at 2.54 Å
O ×4; neighbours 1 N at 1.21 Å
O ×4; neighbours 1 O at 1.19 Å, 1 La at 3.30 Å
O ×4; neighbours 1 O at 1.19 Å
Volume 250.4 Å³ per formula unit, formation energy -1009 kcal/mol

---

### Ba3In2Br2O5
Space group I4/mmm (No. 139), 24 atoms in the conventional cell
Cell: a = 4.245 Å, c = 25.694 Å
Ba ×4; neighbours 4 O at 2.70 Å, 5 Br at 3.27–3.59 Å
Ba ×2; neighbours 12 O at 3.00–3.14 Å
In ×4; neighbours 5 O at 2.05–2.14 Å, 1 Br at 3.22 Å
Br ×4; neighbours 1 In at 3.22 Å, 5 Ba at 3.27–3.59 Å
O ×8; neighbours 2 In at 2.14 Å, 4 Ba at 2.70–3.14 Å
O ×2; neighbours 2 In at 2.05 Å, 4 Ba at 3.00 Å
Volume 231.5 Å³ per formula unit, formation energy -690 kcal/mol

---

# Relaxed crystal structures (±0.05 eV/atom)

### Li5Mn6O12
Space group P1 (No. 1), 23 atoms in the conventional cell
Cell: a = 6.010 Å, b = 6.408 Å, c = 6.411 Å, α = 97.89 °, β = 103.81 °, γ = 111.68 °
Li ×1 at 0.9974 0.3284 0.8298; neighbours 6 O at 2.05–2.21 Å
Li ×1 at 0.0090 0.6746 0.1706; neighbours 6 O at 2.05–2.30 Å
Li ×1 at 0.5082 0.3278 0.8280; neighbours 6 O at 2.04–2.28 Å
Li ×1 at 0.4928 0.6783 0.1810; neighbours 6 O at 2.02–2.24 Å
Li ×1 at 0.0432 0.0180 0.5025; neighbours 5 O at 1.98–2.12 Å
Mn ×1 at 0.7421 0.8311 0.8334; neighbours 6 O at 1.90–2.27 Å, 1 Mn at 2.80 Å
Mn ×1 at 0.2488 0.8361 0.8267; neighbours 6 O at 1.90–2.31 Å, 2 Mn at 2.78–2.80 Å
Mn ×1 at 0.7452 0.4925 0.5019; neighbours 6 O at 1.91–2.23 Å, 1 Mn at 2.79 Å
Mn ×1 at 0.2493 0.5038 0.4979; neighbours 6 O at 1.88–1.95 Å, 1 Mn at 2.78 Å
Mn ×1 at 0.7510 0.1634 0.1711; neighbours 6 O at 1.89–2.30 Å, 2 Mn at 2.79 Å
Mn ×1 at 0.2521 0.1663 0.1647; neighbours 6 O at 1.90–2.28 Å, 1 Mn at 2.80 Å
O ×1 at 0.8531 0.5845 0.8182; neighbours 3 Mn at 1.91–2.31 Å, 3 Li at 2.12–2.14 Å
O ×1 at 0.3541 0.5860 0.8125; neighbours 3 Mn at 1.90–2.24 Å, 3 Li at 2.18–2.22 Å
O ×1 at 0.1208 0.7354 0.5100; neighbours 3 Mn at 1.91–2.20 Å, 2 Li at 2.03–2.05 Å
O ×1 at 0.9173 0.2863 0.4905; neighbours 3 Mn at 1.95 Å, 2 Li at 2.07–2.12 Å
O ×1 at 0.5885 0.7077 0.5125; neighbours 3 Mn at 1.94 Å, 1 Li at 2.03 Å
O ×1 at 0.3544 0.2611 0.4845; neighbours 3 Mn at 1.88–2.23 Å, 2 Li at 1.98–2.09 Å
O ×1 at 0.1450 0.4168 0.1827; neighbours 3 Mn at 1.90–2.30 Å, 3 Li at 2.10–2.15 Å
O ×1 at 0.6363 0.4060 0.1852; neighbours 3 Mn at 1.91–2.21 Å, 3 Li at 2.16–2.30 Å
O ×1 at 0.8609 0.9188 0.1549; neighbours 3 Mn at 1.91–2.28 Å, 3 Li at 2.07–2.24 Å
O ×1 at 0.3567 0.9202 0.1413; neighbours 3 Mn at 1.90–2.25 Å, 2 Li at 2.02–2.17 Å
O ×1 at 0.1310 0.0767 0.8426; neighbours 3 Mn at 1.92–2.27 Å, 3 Li at 2.05–2.28 Å
O ×1 at 0.6428 0.0800 0.8576; neighbours 3 Mn at 1.89–2.25 Å, 2 Li at 2.04–2.20 Å
Volume 215.7 Å³ per formula unit, formation energy -2.145 eV/atom

### Na3SiGe4P5O24
Space group P1 (No. 1), 111 atoms in the conventional cell
Cell: a = 8.267 Å, b = 8.273 Å, c = 21.299 Å, α = 89.94 °, β = 89.96 °, γ = 60.16 °
Na: neighbours 6 to 8 O at 2.16–2.94 Å
Si: neighbours 4 O at 1.59–1.63 Å
Ge: neighbours 6 O at 1.76–1.95 Å
P: neighbours 4 O at 1.51–1.54 Å
O: neighbours 0 to 1 P at 1.51–1.54 Å, 1 Ge at 1.76–1.95 Å, 0 to 2 Na at 2.16–2.94 Å, 0 to 1 Si at 1.59–1.63 Å
Volume 421.2 Å³ per formula unit, formation energy -2.390 eV/atom

### Cs2NaMnF6
Space group P-1 (No. 2), 20 atoms in the conventional cell
Cell: a = 6.154 Å, b = 6.228 Å, c = 10.574 Å, α = 74.13 °, β = 89.21 °, γ = 60.72 °
Cs ×2 at 0.1285 0.7368 0.3832; neighbours 12 F at 3.04–3.21 Å
Cs ×2 at 0.2777 0.4444 0.8463; neighbours 12 F at 3.03–3.46 Å
Na ×2 at 0.6035 0.8076 0.7903; neighbours 6 F at 2.19–2.38 Å
Mn ×1 at 0.5000 0.0000 0.5000; neighbours 6 F at 1.86–2.07 Å
Mn ×1 at 0.0000 0.0000 0.0000; neighbours 6 F at 1.87–2.08 Å
F ×2 at 0.7543 0.0600 0.1137; neighbours 1 Mn at 1.87 Å, 1 Na at 2.28 Å, 4 Cs at 3.14–3.46 Å
F ×2 at 0.1969 0.6086 0.1063; neighbours 1 Mn at 2.08 Å, 1 Na at 2.19 Å, 4 Cs at 3.12–3.21 Å
F ×2 at 0.1852 0.0639 0.1079; neighbours 1 Mn at 1.87 Å, 1 Na at 2.24 Å, 4 Cs at 3.16–3.36 Å
F ×2 at 0.8435 0.7739 0.6209; neighbours 1 Mn at 2.07 Å, 1 Na at 2.29 Å, 4 Cs at 3.03–3.12 Å
F ×2 at 0.4008 0.2034 0.6144; neighbours 1 Mn at 1.87 Å, 1 Na at 2.38 Å, 4 Cs at 3.09–3.17 Å
F ×2 at 0.6042 0.2104 0.3888; neighbours 1 Mn at 1.86 Å, 1 Na at 2.36 Å, 4 Cs at 3.12–3.15 Å
Volume 168.3 Å³ per formula unit, formation energy -3.001 eV/atom

### LiCeSn
Space group F-43m (No. 216), 12 atoms in the conventional cell
Cell: a = 6.708 Å
Li ×4 at 0.0000 0.0000 0.0000; neighbours 4 Sn at 2.90 Å, 4 Ce at 2.90 Å
Ce ×4 at 0.7500 0.2500 0.7500; neighbours 4 Li at 2.90 Å, 6 Sn at 3.35 Å, 12 Ce at 4.74 Å
Sn ×4 at 0.7500 0.7500 0.7500; neighbours 4 Li at 2.90 Å, 6 Ce at 3.35 Å
Volume 75.5 Å³ per formula unit, formation energy -0.574 eV/atom

### V5B2O10
Space group Pbam (No. 55), 34 atoms in the conventional cell
Cell: a = 9.252 Å, b = 12.135 Å, c = 3.032 Å
V ×2 at 0.5000 0.5000 0.5000; neighbours 6 O at 2.08–2.12 Å
V ×4 at 0.5141 0.7923 0.5000; neighbours 6 O at 1.92–2.13 Å
V ×4 at 0.7549 0.6098 0.0000; neighbours 6 O at 1.93–2.13 Å
B ×4 at 0.7149 0.3564 0.0000; neighbours 3 O at 1.36–1.39 Å
O ×4 at 0.6115 0.6489 0.5000; neighbours 4 V at 1.96–2.08 Å
O ×4 at 0.6200 0.0870 0.5000; neighbours 3 V at 1.92 Å
O ×4 at 0.6382 0.8464 0.0000; neighbours 1 B at 1.36 Å, 2 V at 2.01 Å
O ×4 at 0.6505 0.4579 0.0000; neighbours 1 B at 1.37 Å, 3 V at 2.08–2.12 Å
O ×4 at 0.6305 0.2620 0.0000; neighbours 1 B at 1.39 Å, 3 V at 2.13 Å
Volume 170.2 Å³ per formula unit, formation energy -2.540 eV/atom

### BaMgBi4O8
Space group P-1 (No. 2), 14 atoms in the conventional cell
Cell: a = 5.042 Å, b = 6.859 Å, c = 7.443 Å, α = 105.86 °, β = 91.33 °, γ = 111.04 °
Ba ×1 at 0.0000 0.0000 0.0000; neighbours 10 O at 2.78–3.01 Å
Mg ×1 at 0.0000 0.0000 0.5000; neighbours 6 O at 2.09–2.21 Å
Bi ×2 at 0.6320 0.3021 0.7974; neighbours 3 O at 2.03–2.09 Å
Bi ×2 at 0.3158 0.6616 0.6520; neighbours 4 O at 2.03–2.82 Å
O ×2 at 0.3278 0.9867 0.6684; neighbours 2 Bi at 2.09–2.18 Å, 1 Mg at 2.09 Å, 1 Ba at 3.00 Å
O ×2 at 0.9916 0.2371 0.7522; neighbours 1 Bi at 2.03 Å, 1 Mg at 2.13 Å, 1 Ba at 2.78 Å
O ×2 at 0.7337 0.7369 0.6111; neighbours 2 Bi at 2.03–2.82 Å, 1 Mg at 2.21 Å, 1 Ba at 2.94 Å
O ×2 at 0.5922 0.2353 0.0536; neighbours 2 Bi at 2.08–2.09 Å, 2 Ba at 2.79–3.01 Å
Volume 229.0 Å³ per formula unit, formation energy -1.671 eV/atom

### Sr3Cu2HgLaBiO10
Space group P1 (No. 1), 18 atoms in the conventional cell
Cell: a = 3.716 Å, b = 7.604 Å, c = 9.642 Å, α = 66.85 °, β = 89.91 °, γ = 89.94 °
Sr ×1 at 0.5020 0.5951 0.2983; neighbours 9 O at 2.57–2.77 Å
Sr ×1 at 0.5023 0.1074 0.2935; neighbours 9 O at 2.64–2.75 Å
Sr ×1 at 0.5021 0.4041 0.6986; neighbours 9 O at 2.56–2.85 Å
La ×1 at 0.4999 0.8985 0.6973; neighbours 9 O at 2.49–2.69 Å
Cu ×1 at 0.0012 0.2510 0.5005; neighbours 6 O at 1.86–2.43 Å
Cu ×1 at 0.0013 0.7516 0.4926; neighbours 5 O at 1.86–2.31 Å
Hg ×1 at 0.0016 0.5040 0.0022; neighbours 2 O at 1.99 Å
Bi ×1 at 0.0411 0.0002 0.0005; neighbours 6 O at 2.06–2.54 Å
O ×1 at 0.9993 0.3807 0.2265; neighbours 1 Hg at 1.99 Å, 1 Cu at 2.43 Å, 4 Sr at 2.66–2.74 Å
O ×1 at 0.0015 0.9946 0.5097; neighbours 2 Cu at 1.92 Å, 2 La at 2.49 Å, 2 Sr at 2.67 Å
O ×1 at 0.9960 0.8840 0.2319; neighbours 1 Bi at 2.06 Å, 1 Cu at 2.31 Å, 4 Sr at 2.72–2.77 Å
O ×1 at 0.0019 0.4999 0.4993; neighbours 2 Cu at 1.89 Å, 4 Sr at 2.56 Å
O ×1 at 0.4754 0.8155 0.9952; neighbours 2 Bi at 2.15–2.54 Å, 1 La at 2.69 Å, 1 Sr at 2.74 Å
O ×1 at 0.5011 0.2379 0.5097; neighbours 2 Cu at 1.86 Å, 1 La at 2.50 Å, 3 Sr at 2.59–2.68 Å
O ×1 at 0.5012 0.7537 0.5049; neighbours 2 Cu at 1.86 Å, 1 La at 2.50 Å, 3 Sr at 2.58–2.70 Å
O ×1 at 0.4806 0.1849 0.9952; neighbours 2 Bi at 2.14–2.50 Å, 2 Sr at 2.69–2.70 Å
O ×1 at 0.9948 0.1041 0.7677; neighbours 1 Bi at 2.07 Å, 1 Cu at 2.37 Å, 2 La at 2.67–2.69 Å, 2 Sr at 2.79–2.83 Å
O ×1 at 0.9968 0.6326 0.7765; neighbours 1 Hg at 2.00 Å, 2 La at 2.62–2.64 Å, 2 Sr at 2.83–2.85 Å
Volume 250.5 Å³ per formula unit, formation energy -2.060 eV/atom

### Na3Ni2C2P2O14
Space group P-1 (No. 2), 46 atoms in the conventional cell
Cell: a = 4.974 Å, b = 8.883 Å, c = 12.583 Å, α = 91.10 °, β = 90.20 °, γ = 91.68 °
Na ×2 at 0.2489 0.7643 0.0072; neighbours 7 O at 2.28–2.66 Å
Na ×2 at 0.2326 0.7693 0.2479; neighbours 7 O at 2.22–3.02 Å
Na ×2 at 0.2423 0.7391 0.5364; neighbours 7 O at 2.19–2.81 Å
Ni ×2 at 0.7849 0.6566 0.3782; neighbours 6 O at 1.89–2.08 Å
Ni ×2 at 0.7852 0.6491 0.8733; neighbours 6 O at 1.84–1.91 Å
P ×2 at 0.7161 0.5769 0.1197; neighbours 4 O at 1.51–1.56 Å
P ×2 at 0.7178 0.5645 0.6309; neighbours 4 O at 1.52–1.55 Å
C ×2 at 0.7023 0.9140 0.3836; neighbours 3 O at 1.21–1.32 Å
C ×2 at 0.7106 0.9065 0.8681; neighbours 3 O at 1.23–1.31 Å
O ×2 at 0.3298 0.9581 0.1297; neighbours 1 C at 1.23 Å, 2 Na at 2.31 Å
O ×2 at 0.3442 0.9535 0.6178; neighbours 1 C at 1.21 Å, 1 Na at 2.19 Å
O ×2 at 0.9400 0.8532 0.3840; neighbours 1 C at 1.31 Å, 1 Ni at 1.89 Å, 2 Na at 2.37–2.67 Å
O ×2 at 0.9442 0.8454 0.8755; neighbours 1 C at 1.30 Å, 1 Ni at 1.89 Å, 1 Na at 2.38 Å
O ×2 at 0.5193 0.8037 0.3829; neighbours 1 C at 1.32 Å, 1 Ni at 1.89 Å, 2 Na at 2.22–2.44 Å
O ×2 at 0.5250 0.7992 0.8605; neighbours 1 C at 1.31 Å, 1 Ni at 1.89 Å, 1 Na at 2.32 Å
O ×2 at 0.7882 0.6678 0.5401; neighbours 1 P at 1.52 Å, 1 Ni at 2.04 Å, 2 Na at 2.33–2.81 Å
O ×2 at 0.7569 0.6823 0.0228; neighbours 1 P at 1.56 Å, 1 Ni at 1.90 Å, 2 Na at 2.54–2.66 Å
O ×2 at 0.8043 0.6745 0.2138; neighbours 1 P at 1.51 Å, 1 Ni at 2.08 Å, 2 Na at 2.30–3.02 Å
O ×2 at 0.8242 0.6586 0.7285; neighbours 1 P at 1.55 Å, 1 Ni at 1.84 Å
O ×2 at 0.1419 0.5860 0.3773; neighbours 1 P at 1.53 Å, 1 Ni at 1.90 Å, 2 Na at 2.36–2.44 Å
O ×2 at 0.1328 0.5684 0.8954; neighbours 1 P at 1.52 Å, 1 Ni at 1.91 Å, 1 Na at 2.28 Å
O ×2 at 0.4076 0.5394 0.1263; neighbours 1 P at 1.56 Å, 1 Ni at 1.91 Å, 2 Na at 2.66–2.70 Å
O ×2 at 0.4129 0.5311 0.6341; neighbours 1 P at 1.54 Å, 1 Ni at 1.91 Å, 1 Na at 2.41 Å
Volume 277.8 Å³ per formula unit, formation energy -1.825 eV/atom